Crystal structure (calculated, ±0.7 kcal/mol per atom)

Li2Co2Si3O9
Space group Pnma (No. 62), 64 atoms in the conventional cell
Cell: a = 11.600 Å, b = 9.911 Å, c = 7.073 Å
Li ×8 at 0.7422 0.0607 0.9400
Co ×8 at 0.9292 0.0707 0.6453
Si ×4 at 0.9589 0.2500 0.9821
Si ×4 at 0.9305 0.7500 0.6392
Si ×4 at 0.7822 0.7500 0.9826
O ×4 at 0.9625 0.2500 0.2137
O ×8 at 0.9321 0.6144 0.5107
O ×8 at 0.8963 0.1161 0.9033
O ×4 at 0.9072 0.7500 0.0886
O ×8 at 0.7836 0.1127 0.5335
O ×4 at 0.8095 0.7500 0.7534
Volume 203.3 Å³ per formula unit, formation energy -924 kcal/mol